## Relaxed crystal structures (computed, ±0.05 eV per atom)

Er2Ge2S7
Space group Cmc2_1 (No. 36), 44 atoms in the conventional cell
Cell: a = 9.974 Å, b = 15.621 Å, c = 6.037 Å
Er ×8 at 0.7123 0.8869 0.8062; neighbours 9 S at 2.68–3.65 Å
Ge ×4 at 0.5000 0.5424 0.6225; neighbours 4 S at 2.18–2.37 Å
Ge ×4 at 0.5000 0.1809 0.8784; neighbours 4 S at 2.18–2.24 Å
S ×8 at 0.7948 0.0639 0.7338; neighbours 1 Ge at 2.18 Å, 3 Er at 2.82–3.63 Å
S ×4 at 0.5000 0.4030 0.7555; neighbours 2 Ge at 2.32–2.37 Å, 2 Er at 2.90 Å
S ×8 at 0.6783 0.7584 0.5170; neighbours 1 Ge at 2.18 Å, 2 Er at 2.68–2.82 Å
S ×4 at 0.5000 0.9469 0.5464; neighbours 1 Ge at 2.24 Å, 4 Er at 2.80–3.65 Å
S ×4 at 0.5000 0.1816 0.5152; neighbours 1 Ge at 2.19 Å, 2 Er at 2.69 Å
Volume 235.1 Å³ per formula unit, formation energy -13.80 eV per formula unit

K6Sn2Se7
Space group P2_1/c (No. 14), 120 atoms in the conventional cell
Cell: a = 16.860 Å, b = 12.193 Å, c = 19.564 Å, β = 102.49 °
K ×4 at 0.8496 0.0472 0.6872; neighbours 6 Se at 3.24–3.60 Å
K ×4 at 0.3752 0.1143 0.9464; neighbours 7 Se at 3.31–4.16 Å
K ×4 at 0.7568 0.8404 0.2584; neighbours 6 Se at 3.28–4.11 Å
K ×4 at 0.6919 0.3275 0.5217; neighbours 6 Se at 3.17–3.49 Å
K ×4 at 0.8743 0.0787 0.1692; neighbours 6 Se at 3.21–3.47 Å
K ×4 at 0.8547 0.0575 0.4204; neighbours 7 Se at 3.28–3.91 Å
K ×4 at 0.5070 0.2213 0.1291; neighbours 6 Se at 3.15–3.60 Å
K ×4 at 0.2786 0.0549 0.1540; neighbours 6 Se at 3.29–3.72 Å
K ×4 at 0.9556 0.7751 0.6945; neighbours 6 Se at 3.10–3.86 Å
K ×4 at 0.5304 0.9972 0.2686; neighbours 7 Se at 3.32–4.15 Å
K ×4 at 0.6397 0.9800 0.5317; neighbours 6 Se at 3.22–4.09 Å
K ×4 at 0.9376 0.3906 0.4481; neighbours 6 Se at 3.23–4.08 Å
Sn ×4 at 0.7132 0.2362 0.2561; neighbours 4 Se at 2.48–2.59 Å
Sn ×4 at 0.5342 0.2728 0.3723; neighbours 4 Se at 2.47–2.57 Å
Sn ×4 at 0.0153 0.2116 0.6053; neighbours 4 Se at 2.49–2.61 Å
Sn ×4 at 0.1962 0.2531 0.4900; neighbours 4 Se at 2.49–2.59 Å
Se ×4 at 0.5138 0.1816 0.4811; neighbours 1 Sn at 2.49 Å, 5 K at 3.15–3.43 Å
Se ×4 at 0.6680 0.1739 0.3683; neighbours 2 Sn at 2.57 Å, 4 K at 3.40–4.09 Å
Se ×4 at 0.8652 0.2147 0.5584; neighbours 1 Sn at 2.50 Å, 5 K at 3.17–3.45 Å
Se ×4 at 0.0570 0.1619 0.4884; neighbours 2 Sn at 2.59 Å, 4 K at 3.38–3.62 Å
Se ×4 at 0.4292 0.2391 0.2651; neighbours 1 Sn at 2.47 Å, 5 K at 3.22–3.72 Å
Se ×4 at 0.6795 0.0722 0.1782; neighbours 1 Sn at 2.50 Å, 6 K at 3.31–3.49 Å
Se ×4 at 0.6510 0.4073 0.2001; neighbours 1 Sn at 2.48 Å, 5 K at 3.37–3.54 Å
Se ×4 at 0.0529 0.0617 0.6927; neighbours 1 Sn at 2.49 Å, 6 K at 3.21–3.86 Å
Se ×4 at 0.5617 0.4704 0.4024; neighbours 1 Sn at 2.50 Å, 6 K at 3.28–3.59 Å
Se ×4 at 0.8616 0.2600 0.3032; neighbours 1 Sn at 2.49 Å, 5 K at 3.10–3.47 Å
Se ×4 at 0.0721 0.3897 0.6571; neighbours 1 Sn at 2.50 Å, 6 K at 3.34–4.11 Å
Se ×4 at 0.7689 0.8110 0.6215; neighbours 1 Sn at 2.50 Å, 5 K at 3.19–3.47 Å
Se ×4 at 0.8199 0.5437 0.5174; neighbours 1 Sn at 2.49 Å, 6 K at 3.23–4.08 Å
Se ×4 at 0.7007 0.8148 0.4081; neighbours 1 Sn at 2.49 Å, 7 K at 3.28–4.16 Å
Volume 490.9 Å³ per formula unit, formation energy -17.05 eV per formula unit

Y3Sb
Space group P4_2/n (No. 86), 32 atoms in the conventional cell, origin choice 2
Cell: a = 12.316 Å, c = 6.148 Å
Y ×8 at 0.6404 0.1664 0.2860; neighbours 2 Sb at 3.17–3.22 Å, 13 Y at 3.40–4.61 Å
Y ×8 at 0.4649 0.9242 0.2324; neighbours 3 Sb at 3.11–3.22 Å, 11 Y at 3.42–4.66 Å
Y ×8 at 0.7180 0.8929 0.5345; neighbours 4 Sb at 3.12–3.19 Å, 12 Y at 3.49–4.66 Å
Sb ×8 at 0.4503 0.2930 0.5398; neighbours 9 Y at 3.11–3.22 Å
Volume 116.6 Å³ per formula unit, formation energy -2.95 eV per formula unit
Same arrangement of atoms: Tm3Sb, Ta3Ge, Zr3P, Hf3P

Li2FeF4
Space group P2_1/c (No. 14), 28 atoms in the conventional cell
Cell: a = 7.855 Å, b = 5.983 Å, c = 7.725 Å, β = 111.49 °
Li ×4 at 0.6434 0.0858 0.9894; neighbours 4 F at 1.80–1.89 Å
Li ×4 at 0.9221 0.0941 0.7985; neighbours 5 F at 1.86–2.28 Å
Fe ×4 at 0.7850 0.5939 0.9188; neighbours 5 F at 1.92–2.18 Å
F ×4 at 0.5974 0.5896 0.6661; neighbours 2 Li at 1.83–1.86 Å, 1 Fe at 1.97 Å
F ×4 at 0.7284 0.3637 0.0631; neighbours 2 Li at 1.80–1.91 Å, 1 Fe at 1.92 Å
F ×4 at 0.8225 0.9194 0.9363; neighbours 3 Li at 1.86–2.28 Å, 1 Fe at 1.97 Å
F ×4 at 0.9663 0.4075 0.8327; neighbours 2 Li at 1.91 Å, 2 Fe at 2.10–2.18 Å
Volume 84.4 Å³ per formula unit, formation energy -19.60 eV per formula unit

Tb2NiGe6
Space group Amm2 (No. 38), 18 atoms in the conventional cell
Cell: a = 4.022 Å, b = 3.965 Å, c = 21.231 Å
Tb ×2 at 0.0000 0.5000 0.2777; neighbours 10 Ge at 2.96–3.16 Å, 6 Tb at 3.97–4.02 Å
Tb ×2 at 0.0000 0.0000 0.1129; neighbours 10 Ge at 3.02–3.30 Å, 4 Ni at 3.08 Å, 6 Tb at 3.97–4.02 Å
Ni ×2 at 0.5000 0.5000 0.0554; neighbours 5 Ge at 2.29–2.34 Å, 4 Tb at 3.08 Å
Ge ×2 at 0.0000 0.0000 0.4988; neighbours 2 Ni at 2.34 Å, 5 Ge at 2.47–2.82 Å, 2 Tb at 3.13 Å
Ge ×2 at 0.0000 0.0000 0.3826; neighbours 5 Ge at 2.47–2.82 Å, 2 Tb at 2.98 Å
Ge ×2 at 0.5000 0.5000 0.4982; neighbours 2 Ni at 2.33 Å, 5 Ge at 2.47–2.82 Å, 2 Tb at 3.16 Å
Ge ×2 at 0.5000 0.5000 0.3817; neighbours 5 Ge at 2.47–2.82 Å, 2 Tb at 2.99 Å
Ge ×2 at 0.5000 0.5000 0.1632; neighbours 1 Ni at 2.29 Å, 2 Ge at 2.52 Å, 6 Tb at 3.02–3.16 Å
Ge ×2 at 0.5000 0.0000 0.2364; neighbours 2 Ge at 2.52 Å, 6 Tb at 2.96–3.30 Å
Volume 169.3 Å³ per formula unit, formation energy -5.26 eV per formula unit

MgNiSmO3
Space group Cm (No. 8), 12 atoms in the conventional cell
Cell: a = 11.614 Å, b = 3.807 Å, c = 3.258 Å, β = 101.88 °
Sm ×2 at 0.8151 0.0000 0.5930; neighbours 7 O at 2.20–2.61 Å
Mg ×2 at 0.0240 0.5000 0.3605; neighbours 5 O at 2.03–2.32 Å
Ni ×2 at 0.6616 0.5000 0.9162; neighbours 4 O at 1.93–2.09 Å
O ×2 at 0.0015 0.0000 0.5446; neighbours 1 Ni at 2.00 Å, 2 Mg at 2.03 Å, 1 Sm at 2.20 Å
O ×2 at 0.8453 0.5000 0.0792; neighbours 1 Mg at 2.09 Å, 1 Ni at 2.09 Å, 4 Sm at 2.46–2.61 Å
O ×2 at 0.6527 0.0000 0.0065; neighbours 2 Ni at 1.93 Å, 2 Mg at 2.07–2.32 Å, 2 Sm at 2.39–2.53 Å
Volume 70.5 Å³ per formula unit, formation energy -15.16 eV per formula unit

NaCaBi2Nb3O12
Space group P1 (No. 1), 19 atoms in the conventional cell
Cell: a = 3.910 Å, b = 3.954 Å, c = 16.458 Å, α = 83.18 °, β = 83.18 °, γ = 89.51 °
Na ×1 at 0.9253 0.9119 0.1398; neighbours 10 O at 2.40–3.04 Å
Ca ×1 at 0.0563 0.0289 0.8756; neighbours 12 O at 2.46–3.12 Å
Nb ×1 at 0.6225 0.6161 0.7518; neighbours 6 O at 1.87–2.12 Å
Nb ×1 at 0.3681 0.3604 0.2499; neighbours 6 O at 1.86–2.17 Å
Nb ×1 at 0.5093 0.5043 0.0029; neighbours 6 O at 1.86–2.10 Å
Bi ×1 at 0.6997 0.6873 0.4221; neighbours 5 O at 2.14–2.57 Å
Bi ×1 at 0.1272 0.1156 0.5750; neighbours 5 O at 2.13–2.54 Å
O ×1 at 0.4004 0.8993 0.2376; neighbours 2 Nb at 1.86–2.12 Å, 2 Na at 2.45–2.60 Å
O ×1 at 0.1341 0.6510 0.7661; neighbours 2 Nb at 1.90–2.05 Å, 2 Ca at 2.46–2.87 Å
O ×1 at 0.6394 0.1403 0.7660; neighbours 2 Nb at 1.87–2.12 Å, 2 Ca at 2.57–2.74 Å
O ×1 at 0.8971 0.4055 0.2367; neighbours 2 Nb at 1.88–2.06 Å, 2 Na at 2.40–2.66 Å
O ×1 at 0.7165 0.7215 0.6378; neighbours 1 Nb at 1.87 Å, 1 Bi at 2.31 Å
O ×1 at 0.3469 0.3495 0.3643; neighbours 1 Nb at 1.87 Å, 1 Bi at 2.29 Å
O ×1 at 0.5901 0.6105 0.8776; neighbours 2 Nb at 2.04 Å, 4 Ca at 2.47–3.12 Å
O ×1 at 0.4658 0.4737 0.1171; neighbours 2 Nb at 1.86–2.17 Å, 4 Na at 2.60–3.04 Å
O ×1 at 0.2201 0.7126 0.4998; neighbours 4 Bi at 2.13–2.54 Å
O ×1 at 0.7198 0.2137 0.4991; neighbours 4 Bi at 2.14–2.57 Å
O ×1 at 0.5344 0.0392 0.9901; neighbours 2 Nb at 1.88–2.10 Å, 2 Ca at 2.61–2.81 Å, 1 Na at 3.04 Å
O ×1 at 0.0270 0.5589 0.9906; neighbours 2 Nb at 1.93–2.02 Å, 2 Ca at 2.48–2.98 Å, 1 Na at 2.95 Å
Volume 250.8 Å³ per formula unit, formation energy -47.28 eV per formula unit

SrCaYBiO6
Space group P-1 (No. 2), 20 atoms in the conventional cell
Cell: a = 5.761 Å, b = 5.930 Å, c = 8.252 Å, α = 89.99 °, β = 89.82 °, γ = 89.86 °
Sr ×2 at 0.5105 0.5499 0.2492; neighbours 8 O at 2.48–2.91 Å
Ca ×2 at 0.9860 0.0491 0.2499; neighbours 8 O at 2.35–2.99 Å
Y ×1 at 0.5000 0.0000 0.0000; neighbours 6 O at 2.21–2.25 Å
Y ×1 at 0.0000 0.5000 0.5000; neighbours 6 O at 2.23–2.24 Å
Bi ×1 at 0.0000 0.5000 0.0000; neighbours 6 O at 2.07–2.10 Å
Bi ×1 at 0.5000 0.0000 0.5000; neighbours 6 O at 2.08–2.10 Å
O ×2 at 0.1847 0.2067 0.9382; neighbours 1 Bi at 2.10 Å, 1 Y at 2.25 Å, 2 Ca at 2.39–2.96 Å, 1 Sr at 2.75 Å
O ×2 at 0.3096 0.7117 0.5522; neighbours 1 Bi at 2.08 Å, 1 Y at 2.23 Å, 2 Sr at 2.48–2.91 Å, 1 Ca at 2.75 Å
O ×2 at 0.2930 0.6931 0.9552; neighbours 1 Bi at 2.07 Å, 1 Y at 2.21 Å, 2 Sr at 2.49–2.86 Å, 1 Ca at 2.79 Å
O ×2 at 0.2075 0.1910 0.5605; neighbours 1 Bi at 2.09 Å, 1 Y at 2.24 Å, 2 Ca at 2.39–2.99 Å, 1 Sr at 2.74 Å
O ×2 at 0.3858 0.9715 0.2601; neighbours 1 Bi at 2.10 Å, 1 Y at 2.25 Å, 1 Ca at 2.35 Å, 1 Sr at 2.60 Å
O ×2 at 0.0932 0.4439 0.2404; neighbours 1 Bi at 2.08 Å, 1 Y at 2.23 Å, 1 Ca at 2.42 Å, 1 Sr at 2.49 Å
Volume 140.9 Å³ per formula unit, formation energy -27.22 eV per formula unit